Tl2Cd2S3O12 polymorphs (computed, from a machine-learned potential, ±7 meV/atom)

a) P2_13, 276.0 Å³ per formula unit, relative energy 3 meV/atom; a = 10.335 Å
   Tl: 3 to 6 O at 2.89–3.03 Å
   Cd: 6 O at 2.24–2.28 Å
   S: 4 O at 1.47 Å
   O: 1 S at 1.47 Å, 1 Cd at 2.24–2.28 Å, 0 to 1 Tl at 2.89–3.03 Å
b) P2_12_12_1, 273.8 Å³ per formula unit, relative energy 0 meV/atom; a = 10.264 Å, b = 10.283 Å, c = 10.377 Å
   Tl: 6 to 8 O at 2.70–3.13 Å
   Cd: 6 O at 2.22–2.33 Å
   S: 4 O at 1.46–1.48 Å
   O: 1 S at 1.46–1.48 Å, 1 Cd at 2.22–2.33 Å, 0 to 2 Tl at 2.70–3.13 Å

---

JCdTl (P6_3mc), J = La, Ce, Pr, Nd and Sm (±0.05 eV/atom)

- LaCdTl: a 4.927 Å, c 7.774 Å, shortest distance from J 3.29 Å, formation energy from the elements -0.556 eV/atom
- CeCdTl: a 4.906 Å, c 7.660 Å, shortest distance from J 3.26 Å, formation energy from the elements -0.527 eV/atom
- PrCdTl: a 4.882 Å, c 7.605 Å, shortest distance from J 3.24 Å, formation energy from the elements -0.535 eV/atom
- NdCdTl: a 4.864 Å, c 7.556 Å, shortest distance from J 3.23 Å, formation energy from the elements -0.527 eV/atom
- SmCdTl: a 4.850 Å, c 7.469 Å, shortest distance from J 3.22 Å, formation energy from the elements -0.504 eV/atom